Relaxed crystal structure (computed, machine-learned potential, ±0.03 eV/atom)

### BaBiIO2
Space group Cmcm (No. 63), 20 atoms in the conventional cell
Cell: a = 6.039 Å, b = 13.990 Å, c = 5.802 Å
Ba ×4 at 0.5000 0.3962 0.7500; neighbours 4 O at 2.65 Å, 4 I at 3.54–3.66 Å
Bi ×4 at 0.0000 0.4304 0.2500; neighbours 4 O at 2.20 Å
I ×4 at 0.0000 0.2484 0.7500; neighbours 4 Ba at 3.54–3.66 Å
O ×8 at 0.2781 0.0000 0.5000; neighbours 2 Bi at 2.20 Å, 2 Ba at 2.65 Å
Volume 122.5 Å³ per formula unit, formation energy −2.003 eV/atom


Relaxed crystal structure (±3 kJ/mol per atom)

### Ba3Bi2I2O5
Space group P1 (No. 1), 12 atoms in the conventional cell
Cell: a = 4.629 Å, b = 4.680 Å, c = 13.573 Å, α = 84.78 °, β = 80.59 °, γ = 89.39 °
Ba ×1 at 0.3520 0.3410 0.2878
Ba ×1 at 0.6519 0.7315 0.6956
Ba ×1 at 0.5147 0.5639 0.9944
Bi ×1 at 0.0818 0.0926 0.8595
Bi ×1 at 0.9138 0.8864 0.1619
I ×1 at 0.2022 0.2611 0.5916
I ×1 at 0.7870 0.8068 0.4152
O ×1 at 0.5504 0.0644 0.8621
O ×1 at 0.4472 0.8515 0.1666
O ×1 at 0.1002 0.7120 0.7960
O ×1 at 0.8966 0.3418 0.1659
O ×1 at 0.0023 0.8469 0.0035
Volume 288.9 Å³ per formula unit, formation energy -2364 kJ/mol